Crystal structure (calculated, ±0.7 kcal/mol per atom)

MgRhSbO4
Space group Cm (No. 8), 14 atoms in the conventional cell
Cell: a = 11.836 Å, b = 3.217 Å, c = 4.864 Å, β = 109.83 °
Mg ×2; neighbours 4 O at 1.89–1.98 Å
Sb ×2; neighbours 4 O at 2.05–2.18 Å
Rh ×2; neighbours 6 O at 2.03–2.12 Å
O ×2; neighbours 1 Mg at 1.98 Å, 2 Rh at 2.09 Å, 1 Sb at 2.18 Å
O ×2; neighbours 2 Sb at 2.05 Å, 1 Rh at 2.12 Å
O ×2; neighbours 2 Mg at 1.92 Å, 1 Rh at 2.05 Å, 1 Sb at 2.16 Å
O ×2; neighbours 1 Mg at 1.89 Å, 2 Rh at 2.03 Å
Volume 87.1 Å³ per formula unit, formation energy -253 kcal/mol